# Polymorphs of CaMg6C (computed, machine-learned potential, ±5 kJ/mol)

1) Amm2, 184.6 Å³ per formula unit, energy above the lowest 0.0 kJ/mol; a = 3.315 Å, b = 6.000 Å, c = 18.561 Å
   Ca (0.500, 0.000, 0.791): 12 Mg at 3.17–3.93 Å, 2 Ca at 3.31 Å
   Mg (0.500, 0.226, 0.592): 2 C at 2.26 Å, 8 Mg at 2.71–3.31 Å, 1 Ca at 3.93 Å
   Mg (0.500, 0.500, 0.845): 8 Mg at 3.02–3.31 Å, 2 Ca at 3.17 Å
   Mg (0.000, 0.746, 0.959): 1 C at 2.29 Å, 8 Mg at 2.96–3.31 Å, 2 Ca at 3.84 Å
   Mg (0.000, 0.500, 0.709): 8 Mg at 3.02–3.31 Å, 4 Ca at 3.75 Å
   C (0.000, 0.000, 0.553): 6 Mg at 2.26–2.29 Å
2) Amm2, 195.1 Å³ per formula unit, energy above the lowest 18.7 kJ/mol; a = 3.480 Å, b = 5.695 Å, c = 19.690 Å
   Ca (0.000, 0.500, 0.711): 10 Mg at 3.27–3.87 Å, 2 Ca at 3.48 Å
   Mg (0.000, 0.745, 0.959): 1 C at 2.28 Å, 8 Mg at 2.79–3.48 Å
   Mg (0.500, 0.230, 0.580): 2 C at 2.26 Å, 6 Mg at 2.62–3.48 Å, 2 Ca at 3.47 Å
   Mg (0.500, 0.500, 0.852): 8 Mg at 2.96–3.48 Å, 2 Ca at 3.27 Å
   Mg (0.500, 0.000, 0.810): 4 Mg at 2.96–3.48 Å, 4 Ca at 3.87 Å
   C (0.000, 0.000, 0.550): 6 Mg at 2.26–2.28 Å


# Crystal structures (±1.2 kcal/mol per atom)

### Ca2CoO3
Space group Imm2 (No. 44), 12 atoms in the conventional cell
Cell: a = 3.342 Å, b = 13.533 Å, c = 3.344 Å
Ca ×4 at 0.0000 0.1614 0.0079
Co ×2 at 0.5000 0.0000 0.5589
O ×2 at 0.0000 0.0000 0.9226
O ×4 at 0.5000 0.8421 0.5013
Volume 75.6 Å³ per formula unit, formation energy −350 kcal/mol

---

### Pr2Ni12P5
Space group P2_1/m (No. 11), 38 atoms in the conventional cell
Cell: a = 10.816 Å, b = 3.653 Å, c = 13.094 Å, β = 107.97 °
Pr ×2 at 0.7202 0.7500 0.1828
Pr ×2 at 0.7541 0.7500 0.6884
Ni ×2 at 0.1589 0.7500 0.6359
Ni ×2 at 0.7130 0.7500 0.9386
Ni ×2 at 0.9293 0.7500 0.5155
Ni ×2 at 0.9352 0.7500 0.9480
Ni ×2 at 0.4056 0.7500 0.1957
Ni ×2 at 0.4182 0.7500 0.5090
Ni ×2 at 0.4212 0.7500 0.0096
Ni ×2 at 0.7016 0.7500 0.4177
Ni ×2 at 0.0056 0.7500 0.1589
Ni ×2 at 0.1589 0.7500 0.9394
Ni ×2 at 0.0089 0.7500 0.3484
Ni ×2 at 0.4359 0.7500 0.7029
P ×2 at 0.4907 0.7500 0.3711
P ×2 at 0.1993 0.7500 0.4821
P ×2 at 0.5057 0.7500 0.8778
P ×2 at 0.1891 0.7500 0.1138
P ×2 at 0.0510 0.7500 0.7603
Volume 246.0 Å³ per formula unit, formation energy −321 kcal/mol

---

### LiH4BO4
Space group Pbca (No. 61), 80 atoms in the conventional cell
Cell: a = 7.871 Å, b = 8.434 Å, c = 9.109 Å
Li ×8 at 0.3700 0.8740 0.3026
B ×8 at 0.6712 0.6627 0.4073
H ×8 at 0.9179 0.7172 0.4253
H ×8 at 0.9882 0.6138 0.2447
H ×8 at 0.1060 0.9650 0.4129
H ×8 at 0.6378 0.8926 0.4653
O ×8 at 0.8364 0.7087 0.3446
O ×8 at 0.5740 0.5572 0.3121
O ×8 at 0.7090 0.5798 0.5453
O ×8 at 0.5660 0.8078 0.4288
Volume 75.6 Å³ per formula unit, formation energy −406 kcal/mol

---

### Np2SO2
Space group P-3m1 (No. 164), 5 atoms in the conventional cell
Cell: a = 3.905 Å, c = 6.719 Å
Np ×2 at 0.3333 0.6667 0.2769
S ×1 at 0.0000 0.0000 0.0000
O ×2 at 0.3333 0.6667 0.6281
Volume 88.7 Å³ per formula unit, formation energy −352 kcal/mol

---

### BaLaI5
Space group P2_1/c (No. 14), 56 atoms in the conventional cell
Cell: a = 8.025 Å, b = 25.308 Å, c = 13.505 Å, β = 117.07 °
Ba ×4 at 0.4747 0.5529 0.3270
Ba ×4 at 0.4292 0.2689 0.0304
La ×4 at 0.7461 0.3688 0.3976
La ×4 at 0.9191 0.0856 0.5833
I ×4 at 0.4998 0.1096 0.4083
I ×4 at 0.0031 0.3120 0.9789
I ×4 at 0.1825 0.1499 0.0496
I ×4 at 0.2858 0.9614 0.2762
I ×4 at 0.6833 0.5840 0.7021
I ×4 at 0.7337 0.3346 0.6232
I ×4 at 0.4785 0.2678 0.3018
I ×4 at 0.8725 0.1845 0.7239
I ×4 at 0.2040 0.9761 0.9646
I ×4 at 0.9904 0.4575 0.8805
Volume 305.3 Å³ per formula unit, formation energy −297 kcal/mol

---

### Li14Co13O28
Space group P1 (No. 1), 55 atoms in the conventional cell
Cell: a = 7.404 Å, b = 7.951 Å, c = 8.425 Å, α = 103.00 °, β = 104.57 °, γ = 105.43 °
Li ×1 at 0.9344 0.2719 0.2063
Li ×1 at 0.8563 0.0692 0.4319
Li ×1 at 0.6447 0.4291 0.0726
Li ×1 at 0.5789 0.2157 0.2888
Li ×1 at 0.7944 0.8616 0.6594
Li ×1 at 0.5014 0.0000 0.4991
Li ×1 at 0.7252 0.6589 0.8616
Li ×1 at 0.2748 0.3428 0.1384
Li ×1 at 0.2060 0.1385 0.3420
Li ×1 at 0.4213 0.7839 0.7117
Li ×1 at 0.0001 0.4999 0.9999
Li ×1 at 0.3534 0.5709 0.9273
Li ×1 at 0.1438 0.9308 0.5675
Li ×1 at 0.0667 0.7262 0.7938
Co ×1 at 0.9296 0.7904 0.2094
Co ×1 at 0.8575 0.5720 0.4292
Co ×1 at 0.6449 0.9286 0.0701
Co ×1 at 0.7860 0.3571 0.6440
Co ×1 at 0.5712 0.7133 0.2846
Co ×1 at 0.7205 0.1395 0.8604
Co ×1 at 0.4999 0.4999 0.4999
Co ×1 at 0.2828 0.8589 0.1413
Co ×1 at 0.4289 0.2866 0.7155
Co ×1 at 0.2135 0.6427 0.3559
Co ×1 at 0.3507 0.0706 0.9304
Co ×1 at 0.1425 0.4283 0.5710
Co ×1 at 0.0712 0.2123 0.7882
O ×1 at 0.9097 0.0137 0.2130
O ×1 at 0.9362 0.5539 0.2300
O ×1 at 0.8654 0.3374 0.4437
O ×1 at 0.6367 0.1625 0.0569
O ×1 at 0.8486 0.8040 0.4125
O ×1 at 0.6517 0.6941 0.0832
O ×1 at 0.9842 0.2472 0.9789
O ×1 at 0.7948 0.1209 0.6576
O ×1 at 0.7773 0.5920 0.6304
O ×1 at 0.5809 0.4800 0.3005
O ×1 at 0.5617 0.9464 0.2706
O ×1 at 0.7046 0.3745 0.8429
O ×1 at 0.5088 0.2661 0.5160
O ×1 at 0.3015 0.0953 0.1332
O ×1 at 0.6994 0.9075 0.8631
O ×1 at 0.4906 0.7333 0.4836
O ×1 at 0.2949 0.6233 0.1569
O ×1 at 0.4402 0.0549 0.7318
O ×1 at 0.4195 0.5200 0.6997
O ×1 at 0.2223 0.4078 0.3696
O ×1 at 0.2055 0.8791 0.3424
O ×1 at 0.0100 0.7516 0.0224
O ×1 at 0.3482 0.3064 0.9167
O ×1 at 0.1524 0.1958 0.5867
O ×1 at 0.3619 0.8371 0.9421
O ×1 at 0.1347 0.6628 0.5562
O ×1 at 0.0630 0.4483 0.7704
O ×1 at 0.0946 0.9845 0.7889
Volume 439.5 Å³ per formula unit, formation energy −2163 kcal/mol


# Polymorphs of CaCoO3 (±3 kJ/mol)

1) Pm-3m, 51.8 Å³ per formula unit, relative energy 26.2 kJ/mol
   Ca: 12 O at 2.64 Å
   Co: 6 O at 1.86 Å
   O: 2 Co at 1.86 Å, 4 Ca at 2.64 Å
2) Pnma, 50.5 Å³ per formula unit, relative energy 0.0 kJ/mol
   Ca: 10 O at 2.29–2.99 Å
   Co: 6 O at 1.88–1.91 Å
   O: 2 Co at 1.88 Å, 4 Ca at 2.29–2.99 Å
   O: 2 Co at 1.90 Å, 3 Ca at 2.29–2.54 Å
3) Cm, 61.8 Å³ per formula unit, relative energy 53.7 kJ/mol
   Ca: 7 O at 2.28–2.62 Å
   Co: 5 O at 1.73–2.38 Å
   O: 1 Co at 1.74 Å, 3 Ca at 2.28–2.30 Å
   O: 1 Co at 1.73 Å, 3 Ca at 2.36–2.43 Å
   O: 3 Co at 1.91–2.38 Å, 1 Ca at 2.62 Å